## Crystal structures (computed, machine-learned potential, ±1.2 kcal/mol per atom)

Na2MoO4
Space group Ama2 (No. 40), 28 atoms in the conventional cell
Cell: a = 7.227 Å, b = 10.661 Å, c = 5.334 Å
Na ×4 at 0.7500 0.3706 0.0047; neighbours 5 O at 2.29–2.94 Å
Na ×4 at 0.5000 0.5000 0.5246; neighbours 6 O at 2.37–2.68 Å
Mo ×4 at 0.2500 0.3043 0.0188; neighbours 4 O at 1.76–1.80 Å
O ×8 at 0.0535 0.3741 0.8844; neighbours 1 Mo at 1.76 Å, 2 Na at 2.29–2.37 Å
O ×4 at 0.2500 0.1390 0.9544; neighbours 1 Mo at 1.80 Å, 4 Na at 2.37–2.94 Å
O ×4 at 0.2500 0.3386 0.3424; neighbours 1 Mo at 1.76 Å, 3 Na at 2.39–2.68 Å
Volume 102.7 Å³ per formula unit, formation energy -345 kcal/mol

Li4Cr2Fe3O10
Space group P1 (No. 1), 19 atoms in the conventional cell
Cell: a = 5.011 Å, b = 5.034 Å, c = 7.643 Å, α = 72.46 °, β = 72.31 °, γ = 79.96 °
Li ×1 at 0.5001 0.7783 0.4236; neighbours 6 O at 2.05–2.33 Å
Li ×1 at 0.9770 0.4875 0.5111; neighbours 6 O at 1.97–2.37 Å
Li ×1 at 0.4996 0.2168 0.5925; neighbours 6 O at 2.08–2.21 Å
Li ×1 at 0.4850 0.3850 0.2290; neighbours 6 O at 1.98–2.43 Å
Cr ×1 at 0.0089 0.8878 0.6839; neighbours 6 O at 1.80–2.10 Å
Cr ×1 at 0.0003 0.1029 0.3043; neighbours 6 O at 1.93–2.06 Å
Fe ×1 at 0.4993 0.9999 0.9906; neighbours 6 O at 1.98–2.09 Å
Fe ×1 at 0.0021 0.6869 0.1125; neighbours 6 O at 1.94–2.16 Å
Fe ×1 at 0.9900 0.3171 0.8897; neighbours 6 O at 1.95–2.10 Å
O ×1 at 0.2288 0.9653 0.8548; neighbours 3 Fe at 2.00–2.16 Å, 1 Cr at 2.10 Å, 1 Li at 2.21 Å
O ×1 at 0.7861 0.8774 0.5411; neighbours 2 Cr at 1.80–1.93 Å, 3 Li at 2.07–2.10 Å
O ×1 at 0.7764 0.6692 0.9400; neighbours 3 Fe at 1.98–2.03 Å, 1 Cr at 2.04 Å, 1 Li at 2.43 Å
O ×1 at 0.2566 0.7733 0.2311; neighbours 2 Fe at 1.94–2.00 Å, 1 Cr at 2.02 Å, 3 Li at 2.09–2.37 Å
O ×1 at 0.2204 0.5647 0.6607; neighbours 1 Cr at 1.81 Å, 1 Fe at 1.98 Å, 3 Li at 2.05–2.13 Å
O ×1 at 0.7700 0.4509 0.3388; neighbours 1 Fe at 1.94 Å, 1 Cr at 1.96 Å, 4 Li at 1.97–2.14 Å
O ×1 at 0.7630 0.2105 0.7598; neighbours 2 Fe at 1.95–1.98 Å, 1 Cr at 1.98 Å, 2 Li at 2.09 Å
O ×1 at 0.2310 0.3306 0.0627; neighbours 1 Cr at 1.99 Å, 3 Fe at 2.03–2.06 Å, 1 Li at 2.15 Å
O ×1 at 0.2315 0.1285 0.4608; neighbours 2 Cr at 1.92–1.94 Å, 4 Li at 2.06–2.09 Å
O ×1 at 0.7611 0.0545 0.1413; neighbours 3 Fe at 2.06–2.10 Å, 1 Cr at 2.06 Å, 2 Li at 2.11–2.33 Å
Volume 174.4 Å³ per formula unit, formation energy -888 kcal/mol

LaAu2Bi
Space group Fm-3m (No. 225), 16 atoms in the conventional cell
Cell: a = 7.263 Å
La ×4 at 0.0000 0.5000 0.5000; neighbours 8 Au at 3.14 Å, 6 Bi at 3.63 Å, 12 La at 5.14 Å
Bi ×4 at 0.0000 0.0000 0.5000; neighbours 8 Au at 3.14 Å, 6 La at 3.63 Å
Au ×8 at 0.2500 0.2500 0.7500; neighbours 4 Bi at 3.14 Å, 4 La at 3.14 Å
Volume 95.8 Å³ per formula unit, formation energy -55 kcal/mol

## Crystal structures (±5 kJ/mol per atom)

MgV4O5F7
Space group P1 (No. 1), 17 atoms in the conventional cell
Cell: a = 5.022 Å, b = 5.340 Å, c = 8.754 Å, α = 73.34 °, β = 89.62 °, γ = 63.03 °
Mg ×1 at 0.9518 0.1018 0.6481; neighbours 4 F at 1.95–2.09 Å, 2 O at 2.04–2.12 Å
V ×1 at 0.2543 0.5131 0.7599; neighbours 3 O at 1.84–1.97 Å, 3 F at 2.00–2.08 Å
V ×1 at 0.5019 0.9670 0.4787; neighbours 3 O at 1.63–1.97 Å, 3 F at 1.97–2.29 Å
V ×1 at 0.7850 0.4907 0.2448; neighbours 2 O at 1.64–2.00 Å, 4 F at 1.87–2.07 Å
V ×1 at 0.0484 0.0018 0.9986; neighbours 2 O at 1.65–1.82 Å, 4 F at 1.92–2.08 Å
O ×1 at 0.2064 0.7752 0.8685; neighbours 2 V at 1.82–1.84 Å, 1 Mg at 2.12 Å
O ×1 at 0.1817 0.2405 0.9395; neighbours 2 V at 1.65–1.97 Å
O ×1 at 0.1419 0.2729 0.3214; neighbours 2 V at 1.64–1.97 Å
O ×1 at 0.7078 0.7745 0.3675; neighbours 2 V at 1.63–2.00 Å
O ×1 at 0.2858 0.7856 0.5721; neighbours 2 V at 1.81–1.92 Å, 1 Mg at 2.04 Å
F ×1 at 0.6700 0.2642 0.4452; neighbours 1 Mg at 1.99 Å, 2 V at 2.06 Å
F ×1 at 0.7035 0.2581 0.8040; neighbours 1 Mg at 1.95 Å, 2 V at 2.00–2.08 Å
F ×1 at 0.2287 0.2690 0.6246; neighbours 1 Mg at 1.95 Å, 2 V at 2.04–2.29 Å
F ×1 at 0.7955 0.7914 0.6764; neighbours 2 V at 1.97–2.08 Å, 1 Mg at 2.09 Å
F ×1 at 0.8080 0.7701 0.0655; neighbours 2 V at 1.87–2.06 Å
F ×1 at 0.7671 0.2429 0.1281; neighbours 2 V at 1.92–2.03 Å
F ×1 at 0.3373 0.7189 0.1855; neighbours 2 V at 1.92–1.99 Å
Volume 198.4 Å³ per formula unit, formation energy -4679 kJ/mol

Na2SnC4O8
Space group C2/c (No. 15), 60 atoms in the conventional cell
Cell: a = 10.350 Å, b = 5.584 Å, c = 13.449 Å, β = 108.41 °
Na ×8 at 0.1889 0.0131 0.0521; neighbours 6 O at 2.35–2.52 Å
Sn ×4 at 0.0000 0.8356 0.2500; neighbours 6 O at 2.22–2.89 Å
C ×8 at 0.6558 0.9798 0.6346; neighbours 2 O at 1.24–1.26 Å, 1 C at 1.55 Å
C ×8 at 0.9887 0.4108 0.3901; neighbours 2 O at 1.24–1.27 Å, 1 C at 1.55 Å
O ×8 at 0.1773 0.7107 0.1880; neighbours 1 C at 1.26 Å, 1 Sn at 2.35 Å, 1 Na at 2.52 Å
O ×8 at 0.2365 0.4194 0.0968; neighbours 1 C at 1.24 Å, 2 Na at 2.36–2.39 Å, 1 Sn at 2.89 Å
O ×8 at 0.0142 0.2256 0.4431; neighbours 1 C at 1.24 Å, 2 Na at 2.35–2.43 Å
O ×8 at 0.0733 0.4727 0.8577; neighbours 1 C at 1.27 Å, 1 Sn at 2.22 Å, 1 Na at 2.38 Å
Volume 184.4 Å³ per formula unit, formation energy -2216 kJ/mol

LiMnOF2
Space group P-1 (No. 2), 20 atoms in the conventional cell
Cell: a = 5.214 Å, b = 6.317 Å, c = 6.546 Å, α = 84.93 °, β = 82.42 °, γ = 84.95 °
Li ×2 at 0.6664 0.6102 0.7762; neighbours 3 F at 1.84 Å, 1 O at 1.98 Å
Li ×2 at 0.1691 0.7795 0.6020; neighbours 3 F at 1.81–1.88 Å, 1 O at 1.94 Å
Mn ×2 at 0.7434 0.0867 0.9130; neighbours 4 O at 1.91–2.20 Å, 2 F at 1.92–2.09 Å
Mn ×2 at 0.2449 0.2539 0.7396; neighbours 2 O at 1.87–1.96 Å, 4 F at 1.90–2.17 Å
O ×2 at 0.6134 0.8110 0.9971; neighbours 3 Mn at 1.93–1.96 Å, 1 Li at 1.98 Å
O ×2 at 0.0879 0.9973 0.7972; neighbours 3 Mn at 1.87–2.20 Å, 1 Li at 1.94 Å
F ×2 at 0.8581 0.3700 0.8693; neighbours 1 Li at 1.84 Å, 2 Mn at 1.92–2.17 Å
F ×2 at 0.3517 0.5361 0.7154; neighbours 2 Li at 1.85–1.88 Å, 1 Mn at 1.90 Å
F ×2 at 0.6137 0.1351 0.6228; neighbours 1 Li at 1.81 Å, 2 Mn at 2.07 Å
F ×2 at 0.8586 0.7040 0.5308; neighbours 2 Li at 1.85 Å, 1 Mn at 1.91 Å
Volume 53.1 Å³ per formula unit, formation energy -1290 kJ/mol

Ge19As4Br4
Space group P-43n (No. 218), 54 atoms in the conventional cell
Cell: a = 10.500 Å
Ge ×8 at 0.3180 0.3180 0.3180; neighbours 3 Ge at 2.42 Å, 1 As at 2.43 Å
Ge ×24 at 0.9979 0.1169 0.3104; neighbours 3 Ge at 2.42–2.45 Å, 1 As at 2.47 Å
Ge ×6 at 0.2500 0.5000 0.0000; neighbours 4 Ge at 2.43 Å
As ×8 at 0.1842 0.1842 0.1842; neighbours 4 Ge at 2.43–2.47 Å
Br ×6 at 0.2500 0.0000 0.5000
Br ×2 at 0.0000 0.0000 0.0000
Volume 578.8 Å³ per formula unit, formation energy -571 kJ/mol

PrSe
Space group Fm-3m (No. 225), 8 atoms in the conventional cell
Cell: a = 5.910 Å
Pr ×4 at 0.0000 0.5000 0.5000; neighbours 6 Se at 2.95 Å
Se ×4 at 0.5000 0.0000 0.0000; neighbours 6 Pr at 2.95 Å
Volume 51.6 Å³ per formula unit, formation energy -416 kJ/mol

ErAlGeO5
Space group Pbam (No. 55), 32 atoms in the conventional cell
Cell: a = 7.190 Å, b = 8.281 Å, c = 5.573 Å
Er ×4 at 0.3577 0.8267 0.0000; neighbours 8 O at 2.26–2.47 Å
Al ×4 at 0.0000 0.0000 0.7506; neighbours 6 O at 1.87–1.92 Å
Ge ×4 at 0.1197 0.6443 0.5000; neighbours 5 O at 1.74–1.90 Å
O ×8 at 0.1065 0.7871 0.7469; neighbours 1 Ge at 1.82 Å, 1 Al at 1.92 Å, 2 Er at 2.32–2.47 Å
O ×4 at 0.3372 0.5540 0.0000; neighbours 2 Al at 1.87 Å, 2 Er at 2.26–2.35 Å
O ×4 at 0.0000 0.5000 0.7146; neighbours 2 Ge at 1.90 Å, 2 Er at 2.37 Å
O ×4 at 0.3464 0.5698 0.5000; neighbours 1 Ge at 1.74 Å, 2 Al at 1.87 Å
Volume 83.0 Å³ per formula unit, formation energy -2447 kJ/mol

MgTi6N4O6
Space group Cm (No. 8), 34 atoms in the conventional cell
Cell: a = 9.949 Å, b = 3.811 Å, c = 9.910 Å, β = 90.33 °
Mg ×2 at 0.5005 0.0000 0.2223; neighbours 5 O at 2.05–2.56 Å, 2 N at 2.27 Å
Ti ×2 at 0.6927 0.5000 0.7522; neighbours 4 O at 1.95–2.17 Å, 2 N at 1.96–2.10 Å, 1 Ti at 2.90 Å
Ti ×2 at 0.6640 0.5000 0.0429; neighbours 3 O at 1.88–2.37 Å, 3 N at 1.97 Å, 3 Ti at 2.90 Å
Ti ×2 at 0.6224 0.5000 0.4609; neighbours 3 N at 1.91–2.03 Å, 3 O at 1.96–2.77 Å, 1 Ti at 2.78 Å
Ti ×2 at 0.7872 0.0000 0.2609; neighbours 2 N at 1.90–1.98 Å, 4 O at 1.92–2.21 Å
Ti ×2 at 0.8645 0.0000 0.9551; neighbours 3 N at 1.98–2.23 Å, 3 O at 1.99–2.40 Å, 2 Ti at 2.90 Å
Ti ×2 at 0.8641 0.0000 0.5666; neighbours 2 N at 1.82–2.70 Å, 4 O at 1.97–2.07 Å, 1 Ti at 2.78 Å
N ×2 at 0.8205 0.5000 0.9214; neighbours 4 Ti at 1.97–2.10 Å
N ×2 at 0.5357 0.5000 0.6321; neighbours 3 Ti at 1.82–1.96 Å
N ×2 at 0.6520 0.0000 0.3959; neighbours 4 Ti at 1.90–2.70 Å, 1 Mg at 2.28 Å
N ×2 at 0.6854 0.0000 0.0887; neighbours 4 Ti at 1.97–2.23 Å, 1 Mg at 2.27 Å
O ×2 at 0.8043 0.5000 0.5646; neighbours 4 Ti at 2.00–2.17 Å
O ×2 at 0.7961 0.5000 0.2429; neighbours 4 Ti at 1.92–2.77 Å, 1 Mg at 2.05 Å
O ×2 at 0.5530 0.5000 0.8889; neighbours 3 Ti at 1.88–1.99 Å
O ×2 at 0.7502 0.0000 0.7408; neighbours 4 Ti at 1.99–2.40 Å
O ×2 at 0.9663 0.0000 0.1300; neighbours 3 Ti at 2.00–2.21 Å, 2 Mg at 2.14 Å
O ×2 at 0.9410 0.0000 0.3838; neighbours 3 Ti at 1.95–1.97 Å, 2 Mg at 2.56 Å
Volume 187.9 Å³ per formula unit, formation energy -3879 kJ/mol

NdH6P3O12
Space group P-6 (No. 174), 22 atoms in the conventional cell
Cell: a = 6.600 Å, c = 6.084 Å
Nd ×1 at 0.0000 0.0000 0.5000; neighbours 9 O at 2.47–2.53 Å
P ×3 at 0.2778 0.3840 0.0000; neighbours 4 O at 1.48–1.60 Å
H ×6 at 0.9610 0.4529 0.6250; neighbours 1 O at 0.97 Å
O ×3 at 0.0959 0.4755 0.0000; neighbours 2 P at 1.59 Å
O ×6 at 0.2599 0.2638 0.7894; neighbours 1 P at 1.48 Å, 1 Nd at 2.47 Å
O ×3 at 0.9701 0.3676 0.5000; neighbours 2 H at 0.97 Å, 1 Nd at 2.53 Å
Volume 229.6 Å³ per formula unit, formation energy -4526 kJ/mol